Reaction energies between solids at 0 K (computed, machine-learned potential)

3 Li2O + Al2Te3 → 3 Li2Te + Al2O3
Formation energies (eV): Li2O -6.229; Al2Te3 -2.827; Li2Te -3.604; Al2O3 -17.463.
ΔE = 3×(-3.604) + 1×(-17.463) − 3×(-6.229) − 1×(-2.827) ≈ -6.76 ± 0.4 eV

3 BeBr2 + Al2Se3 → 3 BeSe + 2 AlBr3
Formation energies (eV): BeBr2 -3.672; Al2Se3 -5.270; BeSe -2.106; AlBr3 -5.154.
ΔE = 3×(-2.106) + 2×(-5.154) − 3×(-3.672) − 1×(-5.270) ≈ -0.34 ± 0.4 eV

* * *

Crystal structures (±3 kJ/mol per atom)

LiYbO2
Space group I4_1/amd (No. 141), 16 atoms in the conventional cell, origin choice 2
Cell: a = 4.362 Å, c = 10.060 Å
Li ×4 at 0.0000 0.2500 0.3750
Yb ×4 at 0.0000 0.7500 0.1250
O ×8 at 0.5000 0.7500 0.1504
Volume 47.9 Å³ per formula unit, formation energy -1196 kJ/mol

---

LiYbO3
Space group Pm-3m (No. 221), 5 atoms in the conventional cell
Cell: a = 3.596 Å
Li ×1 at 0.5000 0.5000 0.5000
Yb ×1 at 0.0000 0.0000 0.0000
O ×3 at 0.5000 0.5000 0.0000
Volume 46.5 Å³ per formula unit, formation energy -864 kJ/mol

---

LiZnO2
Space group R-3m (No. 166), 12 atoms in the conventional cell
Cell: a = 2.958 Å, c = 14.375 Å
Li ×3 at 0.6667 0.3333 0.8333
Zn ×3 at 0.0000 0.0000 0.0000
O ×6 at 0.3333 0.6667 0.9202
Volume 36.3 Å³ per formula unit, formation energy -545 kJ/mol

---

Li6ZnO4
Space group P4_2/nmc (No. 137), 22 atoms in the conventional cell, origin choice 2
Cell: a = 6.477 Å, c = 4.609 Å
Li ×4 at 0.2500 0.2500 0.2074
Li ×8 at 0.5319 0.4681 0.2500
Zn ×2 at 0.7500 0.2500 0.7500
O ×8 at 0.9869 0.7500 0.0324
Volume 96.7 Å³ per formula unit, formation energy -2169 kJ/mol

* * *

Polymorphs of Li2O (±7 meV/atom)

A) P1, 27.2 Å³ per formula unit, relative energy 153 meV/atom; a = 9.482 Å, b = 9.798 Å, c = 10.081 Å, α = 81.7 °, β = 88.9 °, γ = 85.4 °
   Li: 3 to 5 O at 1.76–2.48 Å
   O: 6 to 8 Li at 1.76–2.48 Å
B) Fm-3m, 23.7 Å³ per formula unit, relative energy 0 meV/atom; a = 4.561 Å
   Li: 4 O at 1.97 Å
   O: 8 Li at 1.97 Å
C) P1, 24.3 Å³ per formula unit, relative energy 83 meV/atom; a = 8.756 Å, b = 9.818 Å, c = 9.821 Å, α = 90.5 °, β = 100.6 °, γ = 93.9 °
   Li: 3 to 6 O at 1.79–2.45 Å
   O: 7 to 9 Li at 1.79–2.45 Å
D) Pnma, 22.5 Å³ per formula unit, relative energy 90 meV/atom; a = 5.042 Å, b = 3.078 Å, c = 5.789 Å
   Li: 4 to 5 O at 1.93–2.39 Å
   O: 9 Li at 1.93–2.39 Å
E) P1, 26.3 Å³ per formula unit, relative energy 146 meV/atom; a = 9.606 Å, b = 9.640 Å, c = 9.678 Å, α = 92.2 °, β = 93.5 °, γ = 93.0 °
   Li: 2 to 4 O at 1.74–2.46 Å
   O: 6 to 9 Li at 1.74–2.46 Å
F) P1, 28.9 Å³ per formula unit, relative energy 167 meV/atom; a = 9.351 Å, b = 10.068 Å, c = 10.591 Å, α = 82.5 °, β = 87.2 °, γ = 83.8 °
   Li: 2 to 4 O at 1.73–2.45 Å
   O: 5 to 8 Li at 1.73–2.45 Å